Crystal structures (calculated, machine-learned potential, ±0.7 kcal/mol per atom)

KHgP3O9
Space group P2_12_12_1 (No. 19), 56 atoms in the conventional cell
Cell: a = 5.588 Å, b = 11.087 Å, c = 12.361 Å
K ×4 at 0.9066 0.3839 0.5788
Hg ×4 at 0.9034 0.0222 0.6363
P ×4 at 0.6022 0.3441 0.8565
P ×4 at 0.4169 0.1930 0.6855
P ×4 at 0.6167 0.0843 0.8719
O ×4 at 0.4753 0.4341 0.9238
O ×4 at 0.8457 0.3718 0.8136
O ×4 at 0.1857 0.1871 0.6275
O ×4 at 0.6409 0.1851 0.6201
O ×4 at 0.4271 0.3139 0.7563
O ×4 at 0.8911 0.7820 0.4199
O ×4 at 0.0835 0.9073 0.2788
O ×4 at 0.9785 0.0006 0.4543
O ×4 at 0.6486 0.9418 0.3203
Volume 191.4 Å³ per formula unit, formation energy -721 kcal/mol

---

RbTlF3
Space group P1 (No. 1), 5 atoms in the conventional cell
Cell: a = 4.602 Å, b = 4.603 Å, c = 4.604 Å, α = 89.86 °, β = 89.82 °, γ = 89.95 °
Rb ×1 at 0.9895 0.9951 0.9911
Tl ×1 at 0.4882 0.4995 0.4972
F ×1 at 0.4861 0.9997 0.4969
F ×1 at 0.9882 0.5058 0.5070
F ×1 at 0.4881 0.5000 0.9977
Volume 97.5 Å³ per formula unit, formation energy -252 kcal/mol

---

Li2AlCr2SbO8
Space group Cm (No. 8), 56 atoms in the conventional cell
Cell: a = 10.020 Å, b = 5.743 Å, c = 9.431 Å, β = 90.26 °
Li ×2 at 0.1664 0.5000 0.5992
Li ×2 at 0.3348 0.0000 0.0919
Li ×2 at 0.4973 0.5000 0.0080
Li ×2 at 0.0010 0.0000 0.5143
Al ×4 at 0.4148 0.7551 0.7858
Cr ×2 at 0.3301 0.5000 0.2862
Cr ×4 at 0.0860 0.7446 0.2867
Cr ×2 at 0.1699 0.0000 0.7862
Sb ×2 at 0.1657 0.5000 0.0101
Sb ×2 at 0.3353 0.0000 0.5153
O ×2 at 0.4998 0.5000 0.1920
O ×2 at 0.4921 0.5000 0.7013
O ×2 at 0.3324 0.5000 0.8992
O ×4 at 0.0780 0.7504 0.9013
O ×2 at 0.1662 0.0000 0.4074
O ×4 at 0.4186 0.7477 0.4059
O ×2 at 0.1683 0.5000 0.3960
O ×2 at 0.3403 0.0000 0.8868
O ×2 at 0.0178 0.5000 0.1559
O ×4 at 0.2411 0.2748 0.1548
O ×2 at 0.4822 0.0000 0.6612
O ×4 at 0.2617 0.2253 0.6598
Volume 135.7 Å³ per formula unit, formation energy -791 kcal/mol